Relaxed crystal structure (calculated, ±5 kJ/mol per atom)

ErH2Cl3O13
Space group P-1 (No. 2), 38 atoms in the conventional cell
Cell: a = 6.720 Å, b = 7.679 Å, c = 9.569 Å, α = 77.22 °, β = 75.51 °, γ = 78.13 °
Er ×2 at 0.8589 0.3268 0.3094; neighbours 8 O at 2.27–2.41 Å, 2 Cl at 3.55–3.63 Å
H ×2 at 0.8504 0.0137 0.1822; neighbours 1 O at 0.97 Å
H ×2 at 0.6640 0.1590 0.1409; neighbours 1 O at 0.97 Å
Cl ×2 at 0.7013 0.6864 0.5240; neighbours 4 O at 1.41–1.45 Å, 1 Er at 3.63 Å
Cl ×2 at 0.2117 0.8938 0.3032; neighbours 4 O at 1.41–1.46 Å
Cl ×2 at 0.2749 0.3289 0.9960; neighbours 4 O at 1.41–1.46 Å, 1 Er at 3.55 Å
O ×2 at 0.7226 0.5923 0.4043; neighbours 1 Cl at 1.45 Å, 1 Er at 2.34 Å
O ×2 at 0.4846 0.3501 0.3686; neighbours 1 Cl at 1.44 Å, 1 Er at 2.41 Å
O ×2 at 0.8742 0.6110 0.5943; neighbours 1 Cl at 1.44 Å, 1 Er at 2.38 Å
O ×2 at 0.6945 0.8726 0.4689; neighbours 1 Cl at 1.41 Å
O ×2 at 0.0886 0.0650 0.3374; neighbours 1 Cl at 1.46 Å, 1 Er at 2.28 Å
O ×2 at 0.7658 0.2219 0.5569; neighbours 1 Cl at 1.46 Å, 1 Er at 2.30 Å
O ×2 at 0.4106 0.9229 0.2205; neighbours 1 Cl at 1.41 Å
O ×2 at 0.1019 0.8139 0.2317; neighbours 1 Cl at 1.42 Å
O ×2 at 0.1249 0.4088 0.1136; neighbours 1 Cl at 1.46 Å, 1 Er at 2.32 Å
O ×2 at 0.4723 0.2825 0.0329; neighbours 1 Cl at 1.41 Å
O ×2 at 0.2016 0.1805 0.9717; neighbours 1 Cl at 1.41 Å
O ×2 at 0.2914 0.4688 0.8660; neighbours 1 Cl at 1.45 Å, 1 Er at 2.31 Å
O ×2 at 0.7823 0.1368 0.1866; neighbours 2 H at 0.97 Å, 1 Er at 2.27 Å
Volume 230.2 Å³ per formula unit, formation energy -1278 kJ/mol